Crystal structures of Na2LiCuP2O7 (calculated, from a machine-learned potential, ±8 kJ/mol)

a) P2_1/c, 162.5 Å³ per formula unit, relative energy 0.0 kJ/mol
   Na: 5 to 6 O at 2.21–2.79 Å
   Li: 4 O at 1.89–2.06 Å
   Cu: 2 O at 1.86 Å
   P: 4 O at 1.49–1.62 Å
   O: 1 to 2 P at 1.49–1.62 Å, 0 to 1 Cu at 1.86 Å, 0 to 2 Na at 2.21–2.79 Å, 0 to 1 Li at 1.89–2.06 Å
b) C2, 160.5 Å³ per formula unit, relative energy 18.8 kJ/mol
   Na: 6 to 7 O at 2.22–3.00 Å
   Li: 5 O at 1.99–2.38 Å
   Cu: 2 O at 1.85 Å
   P: 4 O at 1.50–1.61 Å
   O: 1 to 2 P at 1.50–1.61 Å, 0 to 1 Li at 1.99–2.38 Å, 0 to 3 Na at 2.22–3.00 Å, 0 to 1 Cu at 1.85 Å